Crystal structure (calculated, from a machine-learned potential, ±0.05 eV per atom)

SrB2
Space group Cmmm (No. 65), 6 atoms in the conventional cell
Cell: a = 3.158 Å, b = 7.852 Å, c = 3.944 Å
Sr ×2 at 0.5000 0.0000 0.5000
B ×4 at 0.5000 0.7351 0.0000
Volume 48.9 Å³ per formula unit, formation energy -0.43 eV per formula unit

Crystal structures (±1.2 kcal/mol per atom)

### TiTa3B4
Space group Pmm2 (No. 25), 8 atoms in the conventional cell
Cell: a = 3.120 Å, b = 3.267 Å, c = 8.623 Å
Ta ×1; neighbours 7 B at 2.38–2.57 Å, 10 Ta at 2.90–3.27 Å
Ta ×1; neighbours 7 B at 2.38–2.50 Å, 4 Ti at 2.87 Å, 6 Ta at 2.98–3.27 Å
Ta ×1; neighbours 7 B at 2.38–2.57 Å, 8 Ta at 2.90–3.27 Å, 2 Ti at 2.94 Å
Ti ×1; neighbours 7 B at 2.37–2.52 Å, 6 Ta at 2.87–2.94 Å, 4 Ti at 3.12–3.27 Å
B ×1; neighbours 2 B at 1.88 Å, 6 Ta at 2.38–2.43 Å, 1 Ti at 2.52 Å
B ×1; neighbours 2 B at 1.86 Å, 5 Ta at 2.38–2.57 Å, 2 Ti at 2.38 Å
B ×1; neighbours 2 B at 1.86 Å, 4 Ti at 2.37 Å, 3 Ta at 2.41–2.50 Å
B ×1; neighbours 2 B at 1.88 Å, 7 Ta at 2.38–2.57 Å
Volume 87.9 Å³ per formula unit, formation energy -164 kcal/mol

### PbI2O6
Space group Pbcn (No. 60), 36 atoms in the conventional cell
Cell: a = 16.626 Å, b = 5.558 Å, c = 6.029 Å
Pb ×4; neighbours 8 O at 2.40–2.90 Å
I ×8; neighbours 3 O at 1.81–1.83 Å
O ×8; neighbours 1 I at 1.82 Å, 2 Pb at 2.84–2.90 Å
O ×8; neighbours 1 I at 1.81 Å
O ×8; neighbours 1 I at 1.83 Å, 2 Pb at 2.40–2.54 Å
Volume 139.3 Å³ per formula unit, formation energy -126 kcal/mol

### Y6Al2SiS14
Space group P3 (No. 143), 23 atoms in the conventional cell
Cell: a = 9.694 Å, c = 5.749 Å
Y ×3; neighbours 8 S at 2.73–3.42 Å
Y ×3; neighbours 8 S at 2.72–3.14 Å
Al ×1; neighbours 6 S at 2.42–2.45 Å
Al ×1; neighbours 4 S at 2.18–2.23 Å
Si ×1; neighbours 4 S at 2.10–2.12 Å
S ×1; neighbours 1 Si at 2.10 Å, 3 Y at 2.85 Å
S ×1; neighbours 1 Al at 2.18 Å, 3 Y at 2.81 Å
S ×3; neighbours 1 Si at 2.12 Å, 3 Y at 2.77–2.99 Å
S ×3; neighbours 1 Al at 2.23 Å, 3 Y at 2.73–2.84 Å
S ×3; neighbours 1 Al at 2.45 Å, 4 Y at 2.73–3.14 Å
S ×3; neighbours 1 Al at 2.42 Å, 4 Y at 2.72–3.42 Å
Volume 467.9 Å³ per formula unit, formation energy -1061 kcal/mol

### Tm3TlC
Space group P1 (No. 1), 5 atoms in the conventional cell
Cell: a = 5.790 Å, b = 5.799 Å, c = 5.804 Å, α = 95.47 °, β = 94.17 °, γ = 93.51 °
Tm ×1; neighbours 1 C at 2.16 Å, 2 Tl at 3.01–3.10 Å, 6 Tm at 3.43–4.05 Å
Tm ×1; neighbours 1 C at 2.17 Å, 2 Tl at 3.01–3.11 Å, 6 Tm at 3.43–4.04 Å
Tm ×1; neighbours 1 C at 2.16 Å, 2 Tl at 3.01–3.09 Å, 6 Tm at 3.44–4.05 Å
Tl ×1; neighbours 6 Tm at 3.01–3.11 Å
C ×1; neighbours 3 Tm at 2.16 Å
Volume 193.0 Å³ per formula unit, formation energy 61 kcal/mol